## Relaxed crystal structures (computed, ±5 kJ/mol per atom)

### HoNi9In2
Space group P4/mbm (No. 127), 24 atoms in the conventional cell
Cell: a = 8.175 Å, c = 4.789 Å
Ho ×2 at 0.0000 0.0000 0.0000; neighbours 16 Ni at 2.97–3.24 Å, 4 In at 3.23 Å, 2 Ho at 4.79 Å
In ×4 at 0.6247 0.1247 0.0000; neighbours 12 Ni at 2.59–2.81 Å, 1 In at 2.88 Å, 2 Ho at 3.23 Å
Ni ×2 at 0.5000 0.0000 0.5000; neighbours 8 Ni at 2.37–2.46 Å, 4 In at 2.79 Å
Ni ×8 at 0.0643 0.2060 0.5000; neighbours 8 Ni at 2.45–2.65 Å, 2 In at 2.81 Å, 2 Ho at 2.97 Å
Ni ×8 at 0.8237 0.3237 0.7523; neighbours 7 Ni at 2.37–2.50 Å, 3 In at 2.59–2.76 Å, 2 Ho at 3.24 Å
Volume 160.0 Å³ per formula unit, formation energy -300 kJ/mol

### HoNiIn
Space group P-62m (No. 189), 9 atoms in the conventional cell
Cell: a = 7.369 Å, c = 3.721 Å
Ho ×3 at 0.0000 0.5903 0.5000; neighbours 5 Ni at 2.90–3.02 Å, 6 In at 3.09–3.23 Å, 6 Ho at 3.72–3.86 Å
In ×3 at 0.2549 0.0000 0.0000; neighbours 4 Ni at 2.64–2.79 Å, 6 Ho at 3.09–3.23 Å, 2 In at 3.25 Å
Ni ×2 at 0.3333 0.6667 0.0000; neighbours 3 In at 2.79 Å, 6 Ho at 2.90 Å
Ni ×1 at 0.0000 0.0000 0.5000; neighbours 6 In at 2.64 Å, 3 Ho at 3.02 Å
Volume 58.3 Å³ per formula unit, formation energy -175 kJ/mol

### Ho4Ni11In20
Space group C2/m (No. 12), 70 atoms in the conventional cell
Cell: a = 22.208 Å, b = 4.282 Å, c = 16.390 Å, β = 124.63 °
Ho ×4 at 0.1189 0.0000 0.3317; neighbours 6 Ni at 3.08–3.88 Å, 11 In at 3.10–3.64 Å, 2 Ho at 4.28 Å
Ho ×4 at 0.7714 0.0000 0.1746; neighbours 11 In at 3.11–3.70 Å, 6 Ni at 3.14–3.91 Å, 2 Ho at 4.28 Å
In ×4 at 0.0100 0.0000 0.0951; neighbours 4 Ni at 2.72–3.00 Å, 6 In at 2.89–3.12 Å, 1 Ho at 3.20 Å
In ×4 at 0.0636 0.0000 0.7899; neighbours 5 Ni at 2.69–2.74 Å, 6 In at 3.07–3.22 Å, 2 Ho at 3.35–3.37 Å
In ×4 at 0.1150 0.0000 0.5510; neighbours 5 Ni at 2.60–3.06 Å, 8 In at 3.16–3.42 Å, 2 Ho at 3.64–3.70 Å
In ×4 at 0.7021 0.5000 0.0029; neighbours 4 Ni at 2.66–2.74 Å, 5 In at 3.02–3.07 Å, 3 Ho at 3.15–3.28 Å
In ×4 at 0.7466 0.5000 0.2908; neighbours 3 Ni at 2.62–2.64 Å, 6 In at 2.91–3.42 Å, 3 Ho at 3.12–3.26 Å
In ×4 at 0.7969 0.5000 0.4977; neighbours 3 Ni at 2.63 Å, 6 In at 2.91–3.29 Å, 3 Ho at 3.16–3.29 Å
In ×4 at 0.8883 0.5000 0.3096; neighbours 4 Ni at 2.66–2.71 Å, 6 In at 2.91–3.22 Å, 2 Ho at 3.11 Å
In ×4 at 0.8980 0.5000 0.0084; neighbours 4 Ni at 2.60–2.66 Å, 5 In at 2.96–3.06 Å, 1 Ho at 3.21 Å
In ×4 at 0.0410 0.5000 0.3778; neighbours 4 Ni at 2.63–2.70 Å, 6 In at 2.91–3.21 Å, 2 Ho at 3.10 Å
In ×4 at 0.6279 0.0000 0.1957; neighbours 4 Ni at 2.68–2.70 Å, 5 In at 3.04 Å, 3 Ho at 3.18–3.39 Å
Ni ×4 at 0.0228 0.0000 0.6009; neighbours 3 Ni at 2.57–2.85 Å, 7 In at 2.60–2.71 Å, 2 Ho at 3.88–3.91 Å
Ni ×4 at 0.6357 0.5000 0.1019; neighbours 8 In at 2.62–3.00 Å, 2 Ho at 3.32 Å
Ni ×4 at 0.2534 0.0000 0.6172; neighbours 7 In at 2.61–2.68 Å, 4 Ho at 3.26–3.86 Å
Ni ×4 at 0.8473 0.5000 0.1215; neighbours 7 In at 2.66–2.72 Å, 1 Ni at 3.02 Å, 2 Ho at 3.14 Å
Ni ×4 at 0.0066 0.5000 0.1946; neighbours 7 In at 2.60–2.74 Å, 1 Ni at 3.02 Å, 2 Ho at 3.08 Å
Ni ×2 at 0.0000 0.5000 0.5000; neighbours 4 Ni at 2.57 Å, 8 In at 2.63–3.06 Å
Volume 641.3 Å³ per formula unit, formation energy -1364 kJ/mol

### Ho2Ni2In
Space group P4/mbm (No. 127), 10 atoms in the conventional cell
Cell: a = 7.322 Å, c = 3.599 Å
Ho ×4 at 0.1739 0.6739 0.5000; neighbours 6 Ni at 2.78–2.84 Å, 4 In at 3.25 Å, 7 Ho at 3.60–3.83 Å
In ×2 at 0.5000 0.5000 0.0000; neighbours 4 Ni at 2.91 Å, 8 Ho at 3.25 Å
Ni ×4 at 0.6214 0.1214 0.0000; neighbours 1 Ni at 2.51 Å, 6 Ho at 2.78–2.84 Å, 2 In at 2.91 Å
Volume 96.5 Å³ per formula unit, formation energy -274 kJ/mol